Relaxed crystal structure (calculated, ±0.03 eV per atom)

Li2VF4
Space group P4_122 (No. 91), 28 atoms in the conventional cell
Cell: a = 5.924 Å, c = 8.330 Å
Li ×4 at 0.2553 0.2553 0.3750
Li ×4 at 0.2822 0.5000 0.7500
V ×4 at 0.0000 0.2617 0.0000
F ×8 at 0.0169 0.2530 0.7517
F ×8 at 0.2544 0.4939 0.9888
Volume 73.1 Å³ per formula unit, formation energy -21.49 eV per formula unit


Relaxed crystal structures (±3 kJ/mol per atom)

LiVF4
Space group P1 (No. 1), 36 atoms in the conventional cell
Cell: a = 7.584 Å, b = 7.717 Å, c = 7.789 Å, α = 96.59 °, β = 96.05 °, γ = 97.31 °
Li ×1; neighbours 5 F at 1.80–2.23 Å
Li ×1; neighbours 5 F at 1.77–2.30 Å
Li ×1; neighbours 4 F at 1.76–1.93 Å
Li ×1; neighbours 4 F at 1.75–2.00 Å
Li ×1; neighbours 4 F at 1.82–2.05 Å
Li ×1; neighbours 4 F at 1.78–1.97 Å
V ×1; neighbours 6 F at 1.88–2.03 Å
V ×1; neighbours 6 F at 1.82–2.01 Å
V ×1; neighbours 6 F at 1.83–2.00 Å
V ×1; neighbours 6 F at 1.83–2.01 Å
V ×1; neighbours 6 F at 1.85–2.04 Å
V ×1; neighbours 6 F at 1.83–2.02 Å
F ×1; neighbours 1 Li at 1.80 Å, 1 V at 1.83 Å
F ×1; neighbours 2 V at 1.91–2.01 Å
F ×1; neighbours 1 Li at 1.87 Å, 2 V at 2.01–2.03 Å
F ×1; neighbours 2 V at 1.94–1.97 Å
F ×1; neighbours 2 V at 1.93–1.98 Å
F ×1; neighbours 1 Li at 1.77 Å, 1 V at 1.82 Å
F ×1; neighbours 3 Li at 1.88–1.98 Å, 1 V at 2.00 Å
F ×1; neighbours 2 V at 1.92–2.00 Å
F ×1; neighbours 3 Li at 1.89–1.97 Å, 1 V at 1.98 Å
F ×1; neighbours 2 Li at 1.84–2.00 Å, 1 V at 1.87 Å
F ×1; neighbours 2 V at 1.93–1.98 Å
F ×1; neighbours 1 Li at 1.75 Å, 1 V at 1.83 Å
F ×1; neighbours 1 Li at 1.76 Å, 1 V at 1.83 Å
F ×1; neighbours 2 V at 1.95–2.01 Å, 1 Li at 2.30 Å
F ×1; neighbours 3 Li at 1.89–2.05 Å, 1 V at 1.96 Å
F ×1; neighbours 2 Li at 1.84 Å, 1 V at 1.91 Å
F ×1; neighbours 2 V at 1.95 Å
F ×1; neighbours 2 Li at 1.83–1.86 Å, 1 V at 1.91 Å
F ×1; neighbours 1 Li at 1.85 Å, 1 V at 1.85 Å
F ×1; neighbours 1 Li at 1.78 Å, 2 V at 2.00–2.01 Å
F ×1; neighbours 2 V at 1.92–2.02 Å
F ×1; neighbours 2 V at 1.93–2.00 Å
F ×1; neighbours 1 Li at 1.97 Å, 2 V at 1.98–2.04 Å
F ×1; neighbours 2 Li at 1.82–2.23 Å, 1 V at 1.88 Å
Volume 74.3 Å³ per formula unit, formation energy -1803 kJ/mol

---

Li3VF6
Space group Pna2_1 (No. 33), 40 atoms in the conventional cell
Cell: a = 9.446 Å, b = 8.452 Å, c = 4.960 Å
Li ×4; neighbours 5 F at 1.85–2.11 Å
Li ×4; neighbours 6 F at 1.88–2.36 Å
Li ×4; neighbours 6 F at 1.87–2.24 Å
V ×4; neighbours 6 F at 1.90–1.98 Å
F ×4; neighbours 1 V at 1.98 Å, 4 Li at 2.04–2.36 Å
F ×4; neighbours 3 Li at 1.88–2.24 Å, 1 V at 1.91 Å
F ×4; neighbours 2 Li at 1.85–1.92 Å, 1 V at 1.90 Å
F ×4; neighbours 3 Li at 1.93–2.09 Å, 1 V at 1.93 Å
F ×4; neighbours 2 Li at 1.88–2.00 Å, 1 V at 1.91 Å
F ×4; neighbours 3 Li at 1.87–2.11 Å, 1 V at 1.97 Å
Volume 99.0 Å³ per formula unit, formation energy -3094 kJ/mol

---

LiVF6
Space group P-31c (No. 163), 16 atoms in the conventional cell
Cell: a = 5.072 Å, c = 8.845 Å
Li ×2; neighbours 6 F at 2.00 Å
V ×2; neighbours 6 F at 1.78 Å
F ×12; neighbours 1 V at 1.78 Å, 1 Li at 2.00 Å
Volume 98.5 Å³ per formula unit, formation energy -2117 kJ/mol